Mixtures of solids and their lowest-energy products at 0 K (calculated)

SrSe + USe3: no products of lower energy found

CdI2 + SmI3: no products of lower energy found

Ir2S3 + 3 Ca ⟶ 2 Ir + 3 CaS
Formation energies (kcal/mol): Ir2S3 -52.2; Ca 0.0; Ir 0.0; CaS -113.6.
ΔE = 2×(0.0) + 3×(-113.6) − 1×(-52.2) − 3×(0.0) ≈ -289 ± 6 kcal/mol

SrSe + Dy: no products of lower energy found
SbI3 + NbI5: no products of lower energy found
WO3 + Ac2O3: no products of lower energy found
Tb2S3 + Dy2S3: no products of lower energy found
IrI3 + HoI3: no products of lower energy found
Tb2Se3 + Th = 2 TbSe + ThSe   −0.86 ± 0.2 eV
WCl4 + SnCl4: no products of lower energy found
2 AgBr + Sr = 2 Ag + SrBr2   −5.41 ± 0.1 eV

Numbers of Se neighbours of Sr, 72 sites with Se alone

neighbours,share
4,12%
6,8%
7,6%
8,39%
9,33%
other,1%